Relaxed crystal structures (calculated, machine-learned potential, ±0.05 eV/atom)

### Mg3Zr
Space group P6_3/mmc (No. 194), 8 atoms in the conventional cell
Cell: a = 6.329 Å, c = 5.001 Å
Mg ×6 at 0.1675 0.8325 0.7500
Zr ×2 at 0.6667 0.3333 0.7500
Volume 86.7 Å³ per formula unit, formation energy 0.047 eV/atom
Same arrangement of atoms: Mg3In, Ni3In, Mg3Cd, Ti3Ga

---

### Mn
Space group P4_132 (No. 213), 20 atoms in the conventional cell
Cell: a = 6.216 Å
Mn ×8 at 0.0613 0.0613 0.0613
Mn ×12 at 0.1250 0.2017 0.4517
Volume 12.0 Å³ per formula unit, formation energy 0.031 eV/atom

---

### Mn
Space group Im-3m (No. 229), 2 atoms in the conventional cell
Cell: a = 2.894 Å
Mn ×2 at 0.0000 0.0000 0.0000
Volume 12.1 Å³ per formula unit, formation energy 0.054 eV/atom
Same arrangement of atoms: Ti, Eu, Th, Ho

---

### Mn
Space group I-43m (No. 217), 58 atoms in the conventional cell
Cell: a = 8.815 Å
Mn ×2 at 0.5000 0.5000 0.5000
Mn ×8 at 0.1835 0.8165 0.8165
Mn ×24 at 0.4661 0.8574 0.8574
Mn ×24 at 0.2171 0.5896 0.5896
Volume 11.8 Å³ per formula unit, formation energy 0.000 eV/atom